Lowest-energy products of mixtures of solids, 0 K (computed)

Gd2S3 + Hg: no products of lower energy found

3 NbCl5 + 5 Ho -> 3 Nb + 5 HoCl3
Formation energies (kJ/mol): NbCl5 -809.8; Ho 0.0; Nb 0.0; HoCl3 -967.5.
ΔE = 3×(0.0) + 5×(-967.5) − 3×(-809.8) − 5×(0.0) ≈ -2408 ± 40 kJ/mol


Crystal structure (±0.05 eV/atom)

### Gd3Cu3Sb4
Space group I-43d (No. 220), 40 atoms in the conventional cell
Cell: a = 9.528 Å
Gd ×12 at 0.7500 0.3750 0.5000; neighbours 4 Cu at 2.92 Å, 8 Sb at 3.26–3.34 Å, 8 Gd at 4.46 Å
Cu ×12 at 0.2500 0.3750 0.0000; neighbours 4 Sb at 2.65 Å, 4 Gd at 2.92 Å
Sb ×16 at 0.4203 0.5797 0.0797; neighbours 3 Cu at 2.65 Å, 6 Gd at 3.26–3.34 Å
Volume 216.2 Å³ per formula unit, formation energy −0.894 eV/atom


Crystal structure (±5 kJ/mol per atom)

### GdCuSb2
Space group P4/nmm (No. 129), 8 atoms in the conventional cell, origin choice 2
Cell: a = 4.256 Å, c = 9.895 Å
Gd ×2 at 0.2500 0.2500 0.7525; neighbours 9 Sb at 3.15–4.07 Å, 4 Cu at 3.28 Å, 4 Gd at 4.26 Å
Cu ×2 at 0.2500 0.7500 0.5000; neighbours 4 Sb at 2.65 Å, 4 Cu at 3.01 Å, 4 Gd at 3.28 Å
Sb ×2 at 0.2500 0.2500 0.3408; neighbours 4 Cu at 2.65 Å, 5 Gd at 3.15–4.07 Å
Sb ×2 at 0.2500 0.7500 0.0000; neighbours 4 Sb at 3.01 Å, 4 Gd at 3.24 Å
Volume 89.6 Å³ per formula unit, formation energy -308 kJ/mol


Polymorphs of NaGd3Ti2Sb2O14 (±7 meV/atom)

1) C2/m, 266.6 Å³ per formula unit, energy above the lowest 3 meV/atom; a = 12.400 Å, b = 7.295 Å, c = 7.155 Å, β = 124.5 °
   Na: 8 O at 2.26–2.63 Å
   Gd: 8 O at 2.19–2.58 Å
   Ti: 6 O at 1.92–1.96 Å
   Sb: 6 O at 1.95–1.99 Å
   O: 1 to 3 Gd at 2.19–2.58 Å, 0 to 1 Na at 2.26–2.63 Å, 0 to 2 Ti at 1.92–1.96 Å, 0 to 2 Sb at 1.95–1.99 Å

2) P2/c, 267.1 Å³ per formula unit, energy above the lowest 0 meV/atom; a = 7.257 Å, b = 7.202 Å, c = 12.499 Å, β = 125.1 °
   Na: 8 O at 2.27–2.66 Å
   Gd: 8 O at 2.19–2.64 Å
   Ti: 6 O at 1.93–1.98 Å
   Sb: 6 O at 1.95–1.99 Å
   O: 1 to 3 Gd at 2.19–2.64 Å, 0 to 1 Na at 2.27–2.66 Å, 0 to 2 Ti at 1.93–1.98 Å, 0 to 2 Sb at 1.95–1.99 Å